# Relaxed crystal structure (calculated, ±0.05 eV/atom)

### Sr8Mn2FeN8
Space group C2/m (No. 12), 38 atoms in the conventional cell
Cell: a = 18.705 Å, b = 5.294 Å, c = 7.506 Å, β = 106.06 °
Sr ×4 at 0.4039 0.0000 0.5332
Sr ×4 at 0.3328 0.0000 0.0326
Sr ×4 at 0.4719 0.5000 0.2457
Sr ×4 at 0.1993 0.0000 0.3074
Mn ×4 at 0.3120 0.5000 0.2930
Fe ×2 at 0.5000 0.0000 0.0000
N ×4 at 0.2775 0.0000 0.6717
N ×4 at 0.3225 0.5000 0.0723
N ×4 at 0.1069 0.0000 0.5117
N ×4 at 0.4737 0.0000 0.2194
Volume 357.1 Å³ per formula unit, formation energy -0.715 eV/atom